Lowest-energy products of mixtures of solids, 0 K (computed)

PtO2 + Nb2O5: no products of lower energy found

2 SiS2 + 3 Mo → 2 MoS2 + MoSi2
Formation energies (kcal/mol): SiS2 -54; Mo 0; MoS2 -66; MoSi2 -32.
ΔE = 2×(-66) + 1×(-32) − 2×(-54) − 3×(0) = -56 ± 7 kcal/mol

3 Np2O5 + 2 Ga → Ga2O3 + 6 NpO2
Formation energies (kcal/mol): Np2O5 -519.9; Ga 0.0; Ga2O3 -262.6; NpO2 -254.4.
ΔE = 1×(-262.6) + 6×(-254.4) − 3×(-519.9) − 2×(0.0) ≈ -229 ± 10 kcal/mol

2 CrF3 + 3 Eu → 2 Cr + 3 EuF2
Formation energies (kcal/mol): CrF3 -274.3956; Eu 0.0000; Cr 0.0000; EuF2 -288.0966.
ΔE = 2×(0.0000) + 3×(-288.0966) − 2×(-274.3956) − 3×(0.0000) ≈ -315 ± 5 kcal/mol

BiBr3 + Pm → Bi + PmBr3
Formation energies (kcal/mol): BiBr3 -62; Pm 0; Bi 0; PmBr3 -190.
ΔE = 1×(0) + 1×(-190) − 1×(-62) − 1×(0) = -128 ± 2 kcal/mol

P2S5 + Ce2S3 → 2 CePS4
Formation energies (kcal/mol): P2S5 -32; Ce2S3 -284; CePS4 -179.
ΔE = 2×(-179) − 1×(-32) − 1×(-284) = -42 ± 6 kcal/mol

3 Yb2Se3 + 2 Al → Al2Se3 + 6 YbSe
Formation energies (kcal/mol): Yb2Se3 -214.9; Al 0.0; Al2Se3 -121.5; YbSe -94.9.
ΔE = 1×(-121.5) + 6×(-94.9) − 3×(-214.9) − 2×(0.0) ≈ -46 ± 15 kcal/mol

WF6 + SbF5: no products of lower energy found


Bond lengths by coordination number

- Pt–O: neighbours 2, average length, median 2.01 Å, average length, middle 80% 1.93–2.06 Å, crystals 12, example CoPtO2
- Pt–O: neighbours 4, average length, median 2.00 Å, average length, middle 80% 1.97–2.05 Å, crystals 60, example CdPt3O4
- Pt–O: neighbours 5, average length, median 2.10 Å, average length, middle 80% 1.96–2.15 Å, crystals 5, example Ba3Pt2O7
- Pt–O: neighbours 6, average length, median 2.02 Å, average length, middle 80% 1.99–2.05 Å, crystals 164, example Y2Pt2O7


E2Pt2O7, E = La, Nd, Sm, Eu, Tb, Er, Tm and Lu, space group Fd-3m (No. 227) (±3 kJ/mol per atom)

compound	a (Å)	formation energy (kJ/mol)
La2Pt2O7	10.488	-2250
Nd2Pt2O7	10.333	-2303
Sm2Pt2O7	10.263	-2324
Eu2Pt2O7	10.237	-2158
Tb2Pt2O7	10.181	-2369
Er2Pt2O7	10.099	-2409
Tm2Pt2O7	10.075	-2407
Lu2Pt2O7	10.037	-2403